## Crystal structures (calculated, from a machine-learned potential, ±3 kJ/mol per atom)

### SiO2
Space group I-4 (No. 82), 288 atoms in the conventional cell
Cell: a = 19.969 Å, c = 13.272 Å
Si ×8; neighbours 4 O at 1.60 Å
Si ×8; neighbours 4 O at 1.60 Å
Si ×8; neighbours 4 O at 1.60 Å
Si ×8; neighbours 4 O at 1.61 Å
Si ×8; neighbours 4 O at 1.60 Å
Si ×8; neighbours 4 O at 1.60 Å
Si ×8; neighbours 4 O at 1.60 Å
Si ×8; neighbours 4 O at 1.60 Å
Si ×8; neighbours 4 O at 1.60 Å
Si ×8; neighbours 4 O at 1.59 Å
Si ×8; neighbours 4 O at 1.59–1.61 Å
Si ×8; neighbours 4 O at 1.60 Å
O ×8; neighbours 2 Si at 1.61 Å
O ×8; neighbours 2 Si at 1.60 Å
O ×8; neighbours 2 Si at 1.61 Å
O ×8; neighbours 2 Si at 1.60 Å
O ×8; neighbours 2 Si at 1.60 Å
O ×8; neighbours 2 Si at 1.60 Å
O ×8; neighbours 2 Si at 1.61 Å
O ×8; neighbours 2 Si at 1.59 Å
O ×8; neighbours 2 Si at 1.61 Å
O ×8; neighbours 2 Si at 1.61 Å
O ×8; neighbours 2 Si at 1.61 Å
O ×8; neighbours 2 Si at 1.60 Å
O ×8; neighbours 2 Si at 1.60 Å
O ×8; neighbours 2 Si at 1.60 Å
O ×8; neighbours 2 Si at 1.60 Å
O ×8; neighbours 2 Si at 1.60 Å
O ×8; neighbours 2 Si at 1.60 Å
O ×8; neighbours 2 Si at 1.60 Å
O ×8; neighbours 2 Si at 1.60 Å
O ×8; neighbours 2 Si at 1.61 Å
O ×8; neighbours 2 Si at 1.61 Å
O ×8; neighbours 2 Si at 1.61 Å
O ×8; neighbours 2 Si at 1.60 Å
O ×8; neighbours 2 Si at 1.61 Å
Volume 55.1 Å³ per formula unit, formation energy -914 kJ/mol

### SiO2
Space group I4/mcm (No. 140), 12 atoms in the conventional cell
Cell: a = 5.671 Å, c = 4.682 Å
Si ×4; neighbours 4 O at 1.65 Å, 2 Si at 2.34 Å
O ×8; neighbours 2 Si at 1.65 Å
Volume 37.6 Å³ per formula unit, formation energy -791 kJ/mol